# Crystal structures (calculated, ±5 kJ/mol per atom)

### Nb4H3S8
Space group P-6m2 (No. 187), 15 atoms in the conventional cell
Cell: a = 3.306 Å, c = 24.953 Å
Nb ×1 at 0.3333 0.6667 0.5000; neighbours 6 S at 2.47 Å
Nb ×1 at 0.3333 0.6667 0.0000; neighbours 3 H at 1.91 Å, 6 S at 2.51 Å
Nb ×2 at 0.0000 0.0000 0.7477; neighbours 3 H at 1.91 Å, 6 S at 2.51 Å
H ×1 at 0.6667 0.3333 0.0000; neighbours 3 Nb at 1.91 Å
H ×2 at 0.6667 0.3333 0.7478; neighbours 3 Nb at 1.91 Å
S ×2 at 0.3333 0.6667 0.8131; neighbours 3 Nb at 2.51 Å
S ×2 at 0.3333 0.6667 0.3178; neighbours 3 Nb at 2.51 Å
S ×2 at 0.0000 0.0000 0.4374; neighbours 3 Nb at 2.47 Å
S ×2 at 0.0000 0.0000 0.9346; neighbours 3 Nb at 2.51 Å
Volume 236.1 Å³ per formula unit, formation energy −1411 kJ/mol

### SnNb3H2
Space group Ama2 (No. 40), 24 atoms in the conventional cell
Cell: a = 5.403 Å, b = 7.633 Å, c = 7.608 Å
Nb ×4 at 0.7500 0.8773 0.8684; neighbours 3 H at 1.92 Å, 2 Nb at 2.66–2.73 Å
Nb ×4 at 0.5000 0.0000 0.5077; neighbours 2 H at 1.93 Å, 2 Nb at 2.70 Å
Nb ×4 at 0.7500 0.6295 0.6230; neighbours 3 H at 1.92 Å, 2 Nb at 2.66–2.73 Å
Sn ×4 at 0.2500 0.2483 0.2503
H ×4 at 0.5000 0.0000 0.9990; neighbours 4 Nb at 1.92 Å
H ×4 at 0.2500 0.8752 0.3767; neighbours 4 Nb at 1.93 Å
Volume 78.4 Å³ per formula unit, formation energy −168 kJ/mol

### NdH2
Space group Fm-3m (No. 225), 12 atoms in the conventional cell
Cell: a = 5.409 Å
Nd ×4 at 0.5000 0.0000 0.0000; neighbours 8 H at 2.34 Å
H ×8 at 0.7500 0.2500 0.7500; neighbours 4 Nd at 2.34 Å
Volume 39.6 Å³ per formula unit, formation energy −203 kJ/mol
Same arrangement of atoms: PrO2, TaH2, ZrH2, ThO2

### NiNdSnH
Space group Pnma (No. 62), 16 atoms in the conventional cell
Cell: a = 7.173 Å, b = 4.338 Å, c = 8.316 Å
Nd ×4 at 0.0125 0.7500 0.8099; neighbours 3 H at 2.27–2.41 Å
Ni ×4 at 0.7800 0.7500 0.3975; neighbours 1 H at 1.60 Å
Sn ×4 at 0.6587 0.7500 0.0693; neighbours 1 H at 2.87 Å
H ×4 at 0.4410 0.2500 0.5803; neighbours 1 Ni at 1.60 Å, 3 Nd at 2.27–2.41 Å, 1 Sn at 2.87 Å
Volume 64.7 Å³ per formula unit, formation energy −272 kJ/mol

---

### NiNdSnH2
Space group P6_3/mmc (No. 194), 10 atoms in the conventional cell
Cell: a = 4.334 Å, c = 8.381 Å
Nd ×2 at 0.0000 0.0000 0.5000; neighbours 6 H at 2.55 Å
Ni ×2 at 0.3333 0.6667 0.7500; neighbours 2 H at 1.59 Å
Sn ×2 at 0.6667 0.3333 0.7500; neighbours 2 H at 2.60 Å
H ×4 at 0.6667 0.3333 0.4401; neighbours 1 Ni at 1.59 Å, 3 Nd at 2.55 Å, 1 Sn at 2.60 Å
Volume 68.2 Å³ per formula unit, formation energy -290 kJ/mol

### NdHO2
Space group P2_1 (No. 4), 8 atoms in the conventional cell
Cell: a = 4.343 Å, b = 3.796 Å, c = 6.202 Å, β = 107.53 °
Nd ×2 at 0.3299 0.7816 0.6925; neighbours 7 O at 2.34–2.58 Å
H ×2 at 0.0274 0.3472 0.9402; neighbours 1 O at 0.96 Å
O ×2 at 0.2387 0.2793 0.4591; neighbours 4 Nd at 2.34–2.36 Å
O ×2 at 0.2402 0.2714 0.9422; neighbours 1 H at 0.96 Å, 3 Nd at 2.46–2.58 Å
Volume 48.7 Å³ per formula unit, formation energy -1091 kJ/mol

### NdH3P2O6
Space group P2_1/c (No. 14), 48 atoms in the conventional cell
Cell: a = 8.007 Å, b = 10.300 Å, c = 7.892 Å, β = 112.81 °
Nd ×4 at 0.7586 0.0251 0.0275; neighbours 8 O at 2.31–3.18 Å
P ×4 at 0.0523 0.8578 0.3185; neighbours 1 H at 1.40 Å, 3 O at 1.51–1.55 Å
P ×4 at 0.5295 0.6528 0.9222; neighbours 2 H at 1.38 Å, 2 O at 1.49–1.60 Å
H ×4 at 0.4251 0.6580 0.0257; neighbours 1 P at 1.38 Å
H ×4 at 0.1593 0.9190 0.4828; neighbours 1 P at 1.40 Å
H ×4 at 0.2898 0.3523 0.9565; neighbours 1 P at 1.39 Å
O ×4 at 0.1174 0.7188 0.3315; neighbours 1 P at 1.51 Å, 1 Nd at 2.31 Å
O ×4 at 0.4745 0.5454 0.7845; neighbours 1 P at 1.49 Å, 1 Nd at 2.46 Å
O ×4 at 0.4839 0.1299 0.0187; neighbours 1 O at 1.48 Å, 2 Nd at 2.43 Å
O ×4 at 0.8549 0.8783 0.2869; neighbours 1 P at 1.52 Å, 1 Nd at 2.42 Å
O ×4 at 0.5016 0.7904 0.8207; neighbours 1 O at 1.48 Å, 1 P at 1.60 Å, 1 Nd at 3.18 Å
O ×4 at 0.0789 0.9339 0.1616; neighbours 1 P at 1.55 Å, 2 Nd at 2.37–2.54 Å
Volume 150.0 Å³ per formula unit, formation energy -2035 kJ/mol

### NdH9P2O10
Space group Pna2_1 (No. 33), 88 atoms in the conventional cell
Cell: a = 10.077 Å, b = 7.176 Å, c = 11.591 Å
Nd ×4 at 0.9923 0.4962 0.7516; neighbours 8 O at 2.35–2.65 Å
P ×4 at 0.2797 0.6677 0.5752; neighbours 3 O at 1.50–1.57 Å, 1 P at 2.17 Å
P ×4 at 0.7185 0.6566 0.4319; neighbours 3 O at 1.52 Å, 1 P at 2.17 Å
H ×4 at 0.6955 0.3153 0.7416; neighbours 1 O at 0.98 Å
H ×4 at 0.3181 0.3128 0.3356; neighbours 1 O at 0.97 Å
H ×4 at 0.3825 0.2884 0.5669; neighbours 1 O at 0.97 Å
H ×4 at 0.6200 0.2885 0.4245; neighbours 1 O at 0.98 Å
H ×4 at 0.6217 0.3758 0.6306; neighbours 1 O at 0.97 Å
H ×4 at 0.4268 0.4259 0.2737; neighbours 1 O at 0.97 Å
H ×4 at 0.4729 0.5478 0.5046; neighbours 1 O at 1.01 Å
H ×4 at 0.3774 0.0885 0.5129; neighbours 1 O at 0.98 Å
H ×4 at 0.6436 0.0952 0.4823; neighbours 1 O at 0.97 Å
O ×4 at 0.3901 0.1563 0.5851; neighbours 2 H at 0.97 Å, 1 Nd at 2.45 Å
O ×4 at 0.6398 0.1577 0.4077; neighbours 2 H at 0.97 Å, 1 Nd at 2.53 Å
O ×4 at 0.6595 0.9449 0.6110; neighbours 1 P at 1.51 Å, 1 Nd at 2.38 Å
O ×4 at 0.3464 0.9414 0.3945; neighbours 1 P at 1.53 Å, 1 Nd at 2.35 Å
O ×4 at 0.6069 0.3282 0.7081; neighbours 2 H at 0.97 Å, 1 Nd at 2.65 Å
O ×4 at 0.4078 0.3038 0.3056; neighbours 2 H at 0.97 Å, 1 Nd at 2.51 Å
O ×4 at 0.3806 0.4809 0.9820; neighbours 1 P at 1.52 Å
O ×4 at 0.6230 0.4814 0.0227; neighbours 1 H at 1.01 Å, 1 P at 1.57 Å
O ×4 at 0.3371 0.2191 0.8373; neighbours 1 P at 1.52 Å, 1 Nd at 2.41 Å
O ×4 at 0.6514 0.2164 0.1646; neighbours 1 P at 1.50 Å, 1 Nd at 2.37 Å
Volume 209.6 Å³ per formula unit, formation energy -3837 kJ/mol

### NdH3P2O6
Space group P2_1/c (No. 14), 48 atoms in the conventional cell
Cell: a = 8.329 Å, b = 9.198 Å, c = 8.813 Å, β = 115.31 °
Nd ×4 at 0.2505 0.9646 0.4951; neighbours 8 O at 2.29–2.59 Å
P ×4 at 0.5557 0.1003 0.8149; neighbours 1 H at 1.39 Å, 3 O at 1.50–1.54 Å
P ×4 at 0.0547 0.2807 0.4145; neighbours 1 H at 1.39 Å, 3 O at 1.49–1.58 Å
H ×4 at 0.1041 0.3632 0.5601; neighbours 1 P at 1.39 Å
H ×4 at 0.6437 0.0021 0.9442; neighbours 1 P at 1.39 Å
H ×4 at 0.2857 0.3073 0.3491; neighbours 1 O at 1.03 Å
O ×4 at 0.6327 0.2479 0.8771; neighbours 1 P at 1.50 Å, 1 Nd at 2.29 Å
O ×4 at 0.9405 0.3720 0.2689; neighbours 1 P at 1.49 Å, 1 Nd at 2.35 Å
O ×4 at 0.2328 0.2345 0.4050; neighbours 1 H at 1.03 Å, 1 P at 1.58 Å, 1 Nd at 2.59 Å
O ×4 at 0.3559 0.0888 0.7693; neighbours 1 P at 1.54 Å, 1 Nd at 2.47 Å
O ×4 at 0.9870 0.1348 0.4414; neighbours 1 P at 1.51 Å, 2 Nd at 2.45–2.57 Å
O ×4 at 0.5722 0.0453 0.6584; neighbours 1 P at 1.53 Å, 2 Nd at 2.39–2.55 Å
Volume 152.6 Å³ per formula unit, formation energy -2585 kJ/mol

### Nd2H5P3O10
Space group P2_1/c (No. 14), 80 atoms in the conventional cell
Cell: a = 9.504 Å, b = 7.934 Å, c = 13.411 Å, β = 113.45 °
Nd ×4 at 0.6835 0.0794 0.7322; neighbours 8 O at 2.30–2.59 Å
Nd ×4 at 0.9091 0.2122 0.5376; neighbours 8 O at 2.37–2.66 Å
P ×4 at 0.2681 0.1963 0.5993; neighbours 1 H at 1.39 Å, 3 O at 1.51–1.54 Å
P ×4 at 0.5541 0.2511 0.4454; neighbours 1 H at 1.39 Å, 3 O at 1.50–1.54 Å
P ×4 at 0.0447 0.1171 0.8285; neighbours 1 H at 1.39 Å, 3 O at 1.52–1.54 Å
H ×4 at 0.3052 0.2722 0.5194; neighbours 1 P at 1.39 Å
H ×4 at 0.5007 0.3921 0.4805; neighbours 1 P at 1.39 Å
H ×4 at 0.1453 0.2467 0.8329; neighbours 1 P at 1.39 Å
H ×4 at 0.6368 0.4682 0.7478; neighbours 1 O at 0.98 Å
H ×4 at 0.7205 0.4278 0.6691; neighbours 1 O at 0.98 Å
O ×4 at 0.1917 0.3303 0.6434; neighbours 1 P at 1.53 Å, 2 Nd at 2.55–2.66 Å
O ×4 at 0.1431 0.0636 0.5438; neighbours 1 P at 1.54 Å, 2 Nd at 2.41–2.49 Å
O ×4 at 0.4135 0.1185 0.6806; neighbours 1 P at 1.51 Å, 1 Nd at 2.40 Å
O ×4 at 0.6577 0.1538 0.5472; neighbours 1 P at 1.54 Å, 2 Nd at 2.47–2.49 Å
O ×4 at 0.6637 0.3125 0.3941; neighbours 1 P at 1.54 Å, 2 Nd at 2.41–2.49 Å
O ×4 at 0.4152 0.1590 0.3694; neighbours 1 P at 1.50 Å, 1 Nd at 2.30 Å
O ×4 at 0.9407 0.1728 0.8847; neighbours 1 P at 1.53 Å, 2 Nd at 2.37–2.59 Å
O ×4 at 0.9384 0.0872 0.7089; neighbours 1 P at 1.54 Å, 2 Nd at 2.41–2.56 Å
O ×4 at 0.1396 0.9634 0.8815; neighbours 1 P at 1.52 Å, 1 Nd at 2.40 Å
O ×4 at 0.6522 0.3821 0.7008; neighbours 2 H at 0.98 Å, 1 Nd at 2.44 Å
Volume 231.9 Å³ per formula unit, formation energy -4511 kJ/mol